# Crystal structure (computed, ±0.05 eV per atom)

### Y2RuAl
Space group P4/mmm (No. 123), 4 atoms in the conventional cell
Cell: a = 4.873 Å, c = 3.558 Å
Y ×2 at 0.5000 0.0000 0.0000; neighbours 4 Ru at 3.02 Å, 4 Al at 3.02 Å, 6 Y at 3.45–3.56 Å
Al ×1 at 0.0000 0.0000 0.5000; neighbours 8 Y at 3.02 Å
Ru ×1 at 0.5000 0.5000 0.5000; neighbours 8 Y at 3.02 Å, 2 Ru at 3.56 Å
Volume 84.5 Å³ per formula unit, formation energy -1.44 eV per formula unit


# Polymorphs of Y2RuAl (±0.6 kcal/mol)

a) Fm-3m, 85.0 Å³ per formula unit, relative energy 0.3 kcal/mol
   Y: 4 Ru at 3.02 Å, 4 Al at 3.02 Å, 6 Y at 3.49 Å
   Al: 8 Y at 3.02 Å
   Ru: 8 Y at 3.02 Å
b) P4/mmm, 84.5 Å³ per formula unit, relative energy 0.0 kcal/mol
   Y: 4 Ru at 3.02 Å, 4 Al at 3.02 Å, 6 Y at 3.45–3.56 Å
   Al: 8 Y at 3.02 Å
   Ru: 8 Y at 3.02 Å, 2 Ru at 3.56 Å


# T2RuZn, T = Pm, Sm, Dy, Ho, Er and Lu, space group Fm-3m (No. 225) (±0.05 eV per atom)

compound  a (Å)  volume per formula unit (Å³)  formation energy from the elements (eV per formula unit)
Pm2RuZn   7.036  87.1                          -1.12
Sm2RuZn   7.003  85.9                          -1.15
Dy2RuZn   6.886  81.6                          -1.43
Ho2RuZn   6.858  80.6                          -1.53
Er2RuZn   6.831  79.7                          -1.56
Lu2RuZn   6.760  77.2                          -1.56


# Crystal structure (±0.05 eV/atom)

### ZrNbRu2
Space group Fm-3m (No. 225), 16 atoms in the conventional cell
Cell: a = 6.385 Å
Zr ×4 at 0.0000 0.5000 0.5000
Nb ×4 at 0.5000 0.0000 0.0000
Ru ×8 at 0.7500 0.7500 0.7500
Volume 65.1 Å³ per formula unit, formation energy -0.441 eV/atom
Same arrangement of atoms: ScCu2Cd, BeCrMn2, YbLuPt2, LiAu2Al


# Li2S with sulfides of the alkali metals (±0.07 eV)

element: Na, K, Rb
reaction: Na2S + Li2S -> 2 NaLiS, K2S + Li2S -> 2 KLiS, Rb2S + Li2S -> 2 RbLiS
reaction energy per formula unit formed (eV): -0.03, -0.14, -0.11
change in volume (%): -9.4, -12.8, -13.9


# BaS with sulfides of group 4 (±15 kJ/mol)

element,reaction,reaction energy per formula unit formed (kJ/mol)
Ti,TiS2 + 2 BaS → Ba2TiS4,-50
Zr,ZrS2 + 2 BaS → Ba2ZrS4,-46
Hf,HfS2 + 2 BaS → Ba2HfS4,-49


# Ag2S with sulfides of group 14 (±8 kcal/mol)

| element | reaction | energy per formula unit of product (kcal/mol) | change in volume (%) |
| --- | --- | --- | --- |
| Si | SiS2 + 4 Ag2S ⟶ Ag8SiS6 | -20 | -3.9 |
| Ge | GeS2 + 4 Ag2S ⟶ Ag8GeS6 | -20 | -3.4 |
| Sn | SnS2 + 4 Ag2S ⟶ Ag8SnS6 | -10 | 0.9 |


# Bi2S3 with sulfides of the lanthanides (±30 kJ/mol)

| element | reaction | energy per formula unit of product (kJ/mol) | change in volume (%) |
| --- | --- | --- | --- |
| La | 2 La2S3 + Bi2S3 → La4Bi2S9 | 21 | −1.4 |
| Nd | 2 Nd2S3 + Bi2S3 → Nd4Bi2S9 | 36 | −1.6 |
| Dy | 2 Dy2S3 + Bi2S3 → Dy4Bi2S9 | 54 | −1.8 |


# FeS with sulfides of the 3d metals (±2 kcal/mol)

| element | reaction | reaction energy per formula unit formed (kcal/mol) |
| --- | --- | --- |
| Co | CoS + FeS → CoFeS2 | 0 |
| Ni | NiS + FeS → NiFeS2 | 1 |
| Cu | CuS + FeS → CuFeS2 | -9 |
| Zn | ZnS + FeS → ZnFeS2 | 1 |


# Crystal structures (±0.7 kcal/mol per atom)

MoSI
Space group F-43m (No. 216), 48 atoms in the conventional cell
Cell: a = 10.298 Å
Mo ×16 at 0.9045 0.4045 0.4045
S ×16 at 0.6286 0.6286 0.1286
I ×16 at 0.1257 0.6257 0.1257
Volume 68.2 Å³ per formula unit, formation energy −49 kcal/mol

CuEuTmS3
Space group Cmcm (No. 63), 24 atoms in the conventional cell
Cell: a = 3.888 Å, b = 12.781 Å, c = 9.969 Å
Eu ×4 at 0.5000 0.2508 0.2500
Tm ×4 at 0.0000 0.5000 0.5000
Cu ×4 at 0.5000 0.4719 0.7500
S ×4 at 0.0000 0.4224 0.2500
S ×8 at 0.5000 0.3619 0.5642
Volume 123.9 Å³ per formula unit, formation energy −273 kcal/mol